Relaxed crystal structures (calculated, ±0.05 eV per atom)

### GaN
Space group Fm-3m (No. 225), 8 atoms in the conventional cell
Cell: a = 4.208 Å
Ga ×4 at 0.0000 0.5000 0.5000; neighbours 6 N at 2.10 Å
N ×4 at 0.5000 0.0000 0.0000; neighbours 6 Ga at 2.10 Å
Volume 18.6 Å³ per formula unit, formation energy -0.43 eV per formula unit

---

### Li3MnBSiO7
Space group P2_1/m (No. 11), 26 atoms in the conventional cell
Cell: a = 4.983 Å, b = 6.169 Å, c = 8.163 Å, β = 95.69 °
Li ×2 at 0.2659 0.2500 0.3967; neighbours 4 O at 1.96–2.07 Å
Li ×4 at 0.7554 0.0035 0.2478; neighbours 4 O at 1.94–2.19 Å
Mn ×2 at 0.2972 0.7500 0.1831; neighbours 6 O at 1.87–1.96 Å
Si ×2 at 0.2270 0.2500 0.0727; neighbours 4 O at 1.60–1.63 Å
B ×2 at 0.2048 0.7500 0.4612; neighbours 3 O at 1.33–1.40 Å
O ×2 at 0.8668 0.2500 0.3862; neighbours 1 B at 1.33 Å, 3 Li at 1.94–1.98 Å
O ×2 at 0.4637 0.7500 0.4111; neighbours 1 B at 1.39 Å, 1 Mn at 1.96 Å, 1 Li at 1.96 Å
O ×2 at 0.0176 0.7500 0.3216; neighbours 1 B at 1.40 Å, 1 Mn at 1.88 Å, 2 Li at 2.09 Å
O ×2 at 0.9010 0.2500 0.0249; neighbours 1 Si at 1.63 Å, 1 Mn at 1.88 Å
O ×2 at 0.6317 0.7500 0.0954; neighbours 1 Si at 1.60 Å, 1 Mn at 1.88 Å, 2 Li at 2.05 Å
O ×4 at 0.3204 0.0525 0.1976; neighbours 1 Si at 1.63 Å, 1 Mn at 1.87 Å, 2 Li at 2.07–2.19 Å
Volume 124.8 Å³ per formula unit, formation energy -32.54 eV per formula unit

---

### LiBa3N
Space group P6_3/mmc (No. 194), 10 atoms in the conventional cell
Cell: a = 8.157 Å, c = 6.871 Å
Ba ×6 at 0.2962 0.1481 0.2500; neighbours 2 N at 2.71 Å, 6 Ba at 3.62–4.02 Å, 2 Li at 4.09 Å
Li ×2 at 0.6667 0.3333 0.7500; neighbours 6 Ba at 4.09 Å
N ×2 at 0.0000 0.0000 0.5000; neighbours 6 Ba at 2.71 Å
Volume 197.9 Å³ per formula unit, formation energy -1.55 eV per formula unit

---

### K2TiOF4
Space group Pna2_1 (No. 33), 128 atoms in the conventional cell
Cell: a = 19.991 Å, b = 12.803 Å, c = 7.272 Å
K ×4 at 0.5063 0.5162 0.6722; neighbours 8 F at 2.60–3.06 Å, 2 O at 2.98–3.04 Å
K ×4 at 0.2494 0.7049 0.6623; neighbours 8 F at 2.64–3.12 Å, 3 O at 2.86–3.08 Å
K ×4 at 0.6676 0.0479 0.5305; neighbours 9 F at 2.60–3.08 Å, 2 O at 3.10–3.21 Å
K ×4 at 0.4946 0.9832 0.6567; neighbours 8 F at 2.60–3.04 Å, 2 O at 2.99–3.01 Å
K ×4 at 0.3333 0.4525 0.7978; neighbours 9 F at 2.61–3.05 Å, 2 O at 3.15–3.21 Å
K ×4 at 0.2492 0.6683 0.1660; neighbours 8 F at 2.61–2.80 Å, 1 O at 3.07 Å
K ×4 at 0.9177 0.2676 0.5194; neighbours 9 F at 2.65–3.26 Å, 2 O at 3.03 Å
K ×4 at 0.5833 0.2682 0.8086; neighbours 9 F at 2.66–3.25 Å, 2 O at 2.99–3.13 Å
Ti ×4 at 0.6724 0.5656 0.8040; neighbours 2 O at 1.79–1.89 Å, 4 F at 1.89–2.00 Å
Ti ×4 at 0.5752 0.7494 0.5200; neighbours 2 O at 1.80–1.90 Å, 4 F at 1.87–1.96 Å
Ti ×4 at 0.8264 0.5638 0.5246; neighbours 2 O at 1.80–1.88 Å, 4 F at 1.89–1.96 Å
Ti ×4 at 0.4229 0.7520 0.8083; neighbours 2 O at 1.81–1.90 Å, 4 F at 1.87–1.95 Å
O ×4 at 0.1227 0.3385 0.1575; neighbours 2 Ti at 1.81–1.88 Å, 4 K at 2.99–3.21 Å
O ×4 at 0.6279 0.6593 0.6687; neighbours 2 Ti at 1.79–1.90 Å, 4 K at 2.99–3.15 Å
O ×4 at 0.2530 0.9285 0.6674; neighbours 2 Ti at 1.80–1.89 Å, 4 K at 2.86–3.21 Å
O ×4 at 0.5026 0.7488 0.6669; neighbours 2 Ti at 1.80–1.90 Å, 4 K at 2.98–3.13 Å
F ×4 at 0.9018 0.5530 0.3529; neighbours 1 Ti at 1.96 Å, 4 K at 2.67–2.92 Å
F ×4 at 0.2180 0.5396 0.8674; neighbours 1 Ti at 1.96 Å, 4 K at 2.61–2.88 Å
F ×4 at 0.1355 0.5494 0.1536; neighbours 1 Ti at 1.89 Å, 4 K at 2.73–3.08 Å
F ×4 at 0.4019 0.4487 0.4717; neighbours 1 Ti at 1.93 Å, 4 K at 2.69–2.88 Å
F ×4 at 0.4582 0.3697 0.8809; neighbours 1 Ti at 1.95 Å, 5 K at 2.60–3.26 Å
F ×4 at 0.7944 0.1693 0.4726; neighbours 1 Ti at 1.93 Å, 5 K at 2.66–3.00 Å
F ×4 at 0.5414 0.1315 0.4495; neighbours 1 Ti at 1.95 Å, 5 K at 2.60–3.25 Å
F ×4 at 0.8892 0.8687 0.6963; neighbours 1 Ti at 1.87 Å, 4 K at 2.65–3.15 Å
F ×4 at 0.2050 0.3290 0.8596; neighbours 1 Ti at 1.93 Å, 5 K at 2.66–3.05 Å
F ×4 at 0.1495 0.7517 0.3449; neighbours 1 Ti at 1.96 Å, 4 K at 2.61–3.11 Å
F ×4 at 0.9690 0.3369 0.8431; neighbours 1 Ti at 1.92 Å, 4 K at 2.66–3.04 Å
F ×4 at 0.6135 0.8677 0.6292; neighbours 1 Ti at 1.87 Å, 4 K at 2.65–3.18 Å
F ×4 at 0.1503 0.2503 0.4804; neighbours 1 Ti at 1.93 Å, 4 K at 2.63–3.12 Å
F ×4 at 0.6389 0.4508 0.6699; neighbours 1 Ti at 1.89 Å, 4 K at 2.71–3.03 Å
F ×4 at 0.5314 0.3370 0.4870; neighbours 1 Ti at 1.95 Å, 4 K at 2.65–3.06 Å
F ×4 at 0.2182 0.0407 0.9610; neighbours 1 Ti at 2.00 Å, 4 K at 2.60–2.89 Å
Volume 116.3 Å³ per formula unit, formation energy -26.64 eV per formula unit

---

### Mg6VCo
Space group Pm (No. 6), 8 atoms in the conventional cell
Cell: a = 5.873 Å, b = 4.599 Å, c = 5.911 Å, β = 106.32 °
Mg ×1 at 0.1151 0.5000 0.3713; neighbours 2 V at 2.92–2.97 Å, 10 Mg at 2.95–3.25 Å, 1 Co at 3.44 Å
Mg ×1 at 0.1485 0.5000 0.8786; neighbours 2 Co at 2.86–3.07 Å, 10 Mg at 2.92–3.45 Å, 2 V at 3.54 Å
Mg ×1 at 0.8235 0.0000 0.0945; neighbours 9 Mg at 2.83–3.45 Å, 2 Co at 2.88 Å, 2 V at 3.37 Å
Mg ×1 at 0.8733 0.0000 0.6173; neighbours 9 Mg at 2.82–3.41 Å, 2 V at 2.83 Å, 2 Co at 3.02 Å
Mg ×1 at 0.4081 0.0000 0.6643; neighbours 2 Co at 2.70 Å, 9 Mg at 2.82–3.21 Å, 2 V at 3.20 Å
Mg ×1 at 0.3650 0.0000 0.1619; neighbours 9 Mg at 2.83–3.41 Å, 2 V at 2.90 Å
V ×1 at 0.6204 0.5000 0.4071; neighbours 2 Co at 2.31–3.60 Å, 12 Mg at 2.83–3.55 Å
Co ×1 at 0.6460 0.5000 0.8050; neighbours 2 V at 2.31–3.60 Å, 9 Mg at 2.70–3.44 Å
Volume 153.2 Å³ per formula unit, formation energy 1.87 eV per formula unit

---

### LiAl2V4O8
Space group C2/m (No. 12), 30 atoms in the conventional cell
Cell: a = 9.945 Å, b = 5.746 Å, c = 5.942 Å, β = 125.21 °
Li ×2 at 0.0000 0.5000 0.0000; neighbours 6 O at 2.01–2.06 Å
Al ×4 at 0.7500 0.2500 0.0000; neighbours 6 O at 1.89–1.96 Å
V ×2 at 0.0000 0.0000 0.5000; neighbours 6 O at 2.07–2.09 Å, 4 V at 2.87 Å
V ×4 at 0.2500 0.7500 0.5000; neighbours 6 O at 2.18 Å, 4 V at 2.87 Å
V ×2 at 0.0000 0.0000 0.0000; neighbours 6 O at 1.96–2.02 Å
O ×8 at 0.0172 0.7614 0.7810; neighbours 1 Al at 1.89 Å, 3 V at 1.96–2.18 Å, 1 Li at 2.06 Å
O ×4 at 0.2466 0.5000 0.2207; neighbours 2 Al at 1.96 Å, 1 Li at 2.01 Å, 3 V at 2.07–2.18 Å
O ×4 at 0.2488 0.0000 0.2211; neighbours 2 Al at 1.95 Å, 3 V at 2.02–2.19 Å
Volume 138.7 Å³ per formula unit, formation energy -38.52 eV per formula unit

---

### FeP3O12
Space group R3c (No. 161), 96 atoms in the conventional cell
Cell: a = 9.495 Å, c = 19.896 Å
Fe ×6 at 0.3333 0.6667 0.1670; neighbours 6 O at 1.98 Å
P ×18 at 0.2491 0.9155 0.0835; neighbours 4 O at 1.48–1.59 Å
O ×18 at 0.0958 0.9001 0.0579; neighbours 1 P at 1.48 Å, 1 Fe at 1.98 Å
O ×18 at 0.5712 0.4336 0.2759; neighbours 1 P at 1.48 Å, 1 Fe at 1.98 Å
O ×18 at 0.4129 0.0386 0.0464; neighbours 1 P at 1.59 Å
O ×18 at 0.2539 0.2935 0.2869; neighbours 1 P at 1.58 Å
Volume 258.9 Å³ per formula unit, formation energy -23.51 eV per formula unit

---

### La2MnCrO6
Space group P-1 (No. 2), 20 atoms in the conventional cell
Cell: a = 5.564 Å, b = 5.580 Å, c = 7.645 Å, α = 89.57 °, β = 89.62 °, γ = 86.91 °
La ×2 at 0.5083 0.4675 0.2504; neighbours 12 O at 2.41–3.21 Å
La ×2 at 0.9958 0.9645 0.2495; neighbours 12 O at 2.42–3.34 Å
Mn ×1 at 0.0000 0.5000 0.5000; neighbours 6 O at 1.93–2.16 Å
Mn ×1 at 0.5000 0.0000 0.0000; neighbours 6 O at 1.93–2.15 Å
Cr ×1 at 0.5000 0.0000 0.5000; neighbours 6 O at 1.96–1.99 Å
Cr ×1 at 0.0000 0.5000 0.0000; neighbours 6 O at 1.96–1.99 Å
O ×2 at 0.2849 0.2778 0.9586; neighbours 1 Mn at 1.93 Å, 1 Cr at 1.98 Å, 4 La at 2.45–3.28 Å
O ×2 at 0.2289 0.7945 0.5381; neighbours 1 Cr at 1.96 Å, 1 Mn at 2.16 Å, 4 La at 2.42–3.21 Å
O ×2 at 0.7195 0.7116 0.4600; neighbours 1 Mn at 1.93 Å, 1 Cr at 1.99 Å, 4 La at 2.46–3.34 Å
O ×2 at 0.7925 0.2304 0.0388; neighbours 1 Cr at 1.96 Å, 1 Mn at 2.15 Å, 4 La at 2.43–3.20 Å
O ×2 at 0.0744 0.5123 0.2535; neighbours 1 Mn at 1.93 Å, 1 Cr at 1.99 Å, 4 La at 2.41–3.17 Å
O ×2 at 0.4263 0.0173 0.2464; neighbours 1 Mn at 1.93 Å, 1 Cr at 1.99 Å, 4 La at 2.43–3.17 Å
Volume 118.5 Å³ per formula unit, formation energy -30.74 eV per formula unit